# Crystal structures (calculated, from a machine-learned potential, ±3 kJ/mol per atom)

### AgInSnS4
Space group Imma (No. 74), 28 atoms in the conventional cell
Cell: a = 7.578 Å, b = 7.594 Å, c = 10.714 Å
In ×4 at 0.5000 0.0000 0.0000; neighbours 6 S at 2.59–2.63 Å
Ag ×4 at 0.0000 0.2500 0.8821; neighbours 4 S at 2.48–2.52 Å
Sn ×4 at 0.7500 0.2500 0.2500; neighbours 6 S at 2.53–2.58 Å
S ×8 at 0.5000 0.5196 0.7546; neighbours 1 Ag at 2.52 Å, 2 Sn at 2.58 Å, 1 In at 2.63 Å
S ×8 at 0.7317 0.7500 0.9857; neighbours 1 Ag at 2.48 Å, 1 Sn at 2.53 Å, 2 In at 2.59 Å
Volume 154.2 Å³ per formula unit, formation energy -376 kJ/mol

---

### AgZn3InS5
Space group P1 (No. 1), 20 atoms in the conventional cell
Cell: a = 6.413 Å, b = 6.777 Å, c = 10.365 Å, α = 109.03 °, β = 90.00 °, γ = 90.06 °
Zn ×1 at 0.5062 0.8804 0.4093; neighbours 4 S at 2.31–2.36 Å
Zn ×1 at 0.4988 0.4613 0.5964; neighbours 4 S at 2.34 Å
Zn ×1 at 0.4942 0.0646 0.7923; neighbours 4 S at 2.33–2.39 Å
Zn ×1 at 0.0009 0.3246 0.9948; neighbours 4 S at 2.32–2.38 Å
Zn ×1 at 0.9994 0.9367 0.2088; neighbours 4 S at 2.30–2.37 Å
Zn ×1 at 0.0010 0.1330 0.5955; neighbours 4 S at 2.30–2.40 Å
In ×1 at 0.5006 0.2623 0.1993; neighbours 4 S at 2.44 Å
In ×1 at 0.0014 0.7316 0.8033; neighbours 4 S at 2.43–2.49 Å
Ag ×1 at 0.5036 0.6683 0.0020; neighbours 4 S at 2.53–2.55 Å
Ag ×1 at 0.0015 0.5404 0.3982; neighbours 4 S at 2.52–2.56 Å
S ×1 at 0.8973 0.6622 0.0113; neighbours 2 Zn at 2.34–2.37 Å, 1 In at 2.44 Å, 1 Ag at 2.53 Å
S ×1 at 0.8822 0.2499 0.1849; neighbours 2 Zn at 2.32–2.34 Å, 1 In at 2.45 Å, 1 Ag at 2.55 Å
S ×1 at 0.8659 0.8914 0.4034; neighbours 3 Zn at 2.30 Å, 1 Ag at 2.52 Å
S ×1 at 0.8643 0.4572 0.6062; neighbours 2 Zn at 2.33 Å, 1 In at 2.43 Å, 1 Ag at 2.56 Å
S ×1 at 0.8665 0.0711 0.7953; neighbours 3 Zn at 2.38–2.40 Å, 1 In at 2.49 Å
S ×1 at 0.3830 0.7341 0.7863; neighbours 2 Zn at 2.33 Å, 1 In at 2.45 Å, 1 Ag at 2.54 Å
S ×1 at 0.3651 0.3097 0.9900; neighbours 2 Zn at 2.33 Å, 1 In at 2.45 Å, 1 Ag at 2.55 Å
S ×1 at 0.3639 0.9350 0.2161; neighbours 2 Zn at 2.34 Å, 1 In at 2.44 Å, 1 Ag at 2.53 Å
S ×1 at 0.3962 0.5461 0.4045; neighbours 2 Zn at 2.34–2.36 Å, 1 In at 2.45 Å, 1 Ag at 2.53 Å
S ×1 at 0.3680 0.1402 0.6022; neighbours 4 Zn at 2.34–2.36 Å
Volume 212.9 Å³ per formula unit, formation energy -811 kJ/mol

---

### Ag2InSbSe4
Space group C2 (No. 5), 16 atoms in the conventional cell
Cell: a = 8.079 Å, b = 8.078 Å, c = 6.801 Å, β = 124.36 °
In ×2 at 0.5000 0.4743 0.5000; neighbours 6 Se at 2.68–3.04 Å
Ag ×2 at 0.5000 0.9836 0.5000; neighbours 6 Se at 2.78–2.99 Å
Ag ×2 at 0.5000 0.2403 0.0000; neighbours 6 Se at 2.76–2.99 Å
Sb ×2 at 0.5000 0.7480 0.0000; neighbours 6 Se at 2.62–3.10 Å
Se ×4 at 0.2547 0.2515 0.5003; neighbours 2 In at 2.68–3.04 Å, 3 Ag at 2.78–2.94 Å, 1 Sb at 2.81 Å
Se ×4 at 0.7782 0.0255 0.0277; neighbours 2 Sb at 2.62–3.10 Å, 1 In at 2.68 Å, 3 Ag at 2.76–2.99 Å
Volume 183.2 Å³ per formula unit, formation energy -244 kJ/mol

# Crystal structures (±1.2 kcal/mol per atom)

### AgInSnSe4
Space group I-4 (No. 82), 14 atoms in the conventional cell
Cell: a = 5.820 Å, c = 11.223 Å
In ×2 at 0.5000 0.5000 0.0000
Ag ×2 at 0.5000 0.0000 0.2500
Sn ×2 at 0.0000 0.5000 0.2500
Se ×8 at 0.7326 0.7157 0.3884
Volume 190.1 Å³ per formula unit, formation energy -78 kcal/mol

### Tb2AgIn
Space group P4/mmm (No. 123), 4 atoms in the conventional cell
Cell: a = 3.566 Å, c = 7.779 Å
Tb ×2 at 0.5000 0.5000 0.2372
In ×1 at 0.0000 0.0000 0.5000
Ag ×1 at 0.0000 0.0000 0.0000
Volume 98.9 Å³ per formula unit, formation energy -42 kcal/mol

### TbAg2In
Space group Fm-3m (No. 225), 16 atoms in the conventional cell
Cell: a = 6.898 Å
Tb ×4 at 0.5000 0.5000 0.5000
In ×4 at 0.5000 0.0000 0.5000
Ag ×8 at 0.7500 0.7500 0.7500
Volume 82.0 Å³ per formula unit, formation energy -38 kcal/mol